LiMnSbO4 polymorphs (computed, ±1.1 kcal/mol)

1) P4_322, 80.7 Å³ per formula unit, energy above the lowest 0.0 kcal/mol; a = 6.157 Å, c = 8.511 Å
   Li (0.500, 0.712, 0.000): 6 O at 1.97–2.37 Å
   Mn (0.746, 0.254, 0.875): 4 O at 2.01–2.09 Å
   Sb (0.735, 0.000, 0.250): 6 O at 1.91–2.05 Å
   O (0.533, 0.765, 0.253): 1 Sb at 1.91 Å, 2 Li at 1.97–2.18 Å, 1 Mn at 2.01 Å
   O (0.774, 0.980, 0.017): 2 Sb at 2.00–2.05 Å, 1 Mn at 2.09 Å, 1 Li at 2.37 Å

2) Imma, 84.2 Å³ per formula unit, energy above the lowest 6.2 kcal/mol; a = 6.131 Å, b = 6.164 Å, c = 8.907 Å
   Li (0.500, 0.750, 0.596): 4 O at 1.97–2.22 Å
   Mn (0.000, 0.500, 0.500): 6 O at 2.15–2.23 Å
   Sb (0.750, 0.250, 0.750): 6 O at 1.93–2.04 Å
   O (0.500, 0.032, 0.751): 2 Sb at 2.04 Å, 1 Li at 2.22 Å, 1 Mn at 2.23 Å
   O (0.739, 0.250, 0.967): 1 Sb at 1.93 Å, 1 Li at 1.97 Å, 2 Mn at 2.15 Å

LiMnSi2O6 polymorphs (±7 meV/atom)

1) P1, 103.0 Å³ per formula unit, relative energy 33 meV/atom
   Li: 4 to 6 O at 1.94–2.40 Å
   Mn: 5 to 6 O at 1.87–2.45 Å
   Si: 4 O at 1.57–1.69 Å
   O: 1 to 2 Si at 1.57–1.69 Å, 0 to 2 Mn at 1.87–2.45 Å, 0 to 2 Li at 1.94–2.40 Å
2) Pbca, 102.9 Å³ per formula unit, relative energy 59 meV/atom
   Li: 6 O at 1.99–2.27 Å
   Mn: 6 O at 1.86–2.67 Å
   Si: 4 O at 1.58–1.67 Å
   O: 1 to 2 Si at 1.58–1.67 Å, 1 Mn at 1.86–2.67 Å, 0 to 2 Li at 1.99–2.27 Å
3) Pbca, 101.3 Å³ per formula unit, relative energy 0 meV/atom
   Li: 5 O at 2.00–2.30 Å
   Mn: 6 O at 1.87–2.20 Å
   Si: 4 O at 1.59–1.64 Å
   O: 1 to 2 Si at 1.59–1.64 Å, 0 to 2 Mn at 1.87–2.20 Å, 0 to 1 Li at 2.00–2.30 Å
4) P-1, 103.4 Å³ per formula unit, relative energy 9 meV/atom
   Li: 4 O at 1.97–2.12 Å
   Mn: 6 O at 1.88–2.40 Å
   Si: 4 O at 1.59–1.66 Å
   O: 1 to 2 Si at 1.59–1.66 Å, 0 to 2 Mn at 1.88–2.40 Å, 0 to 1 Li at 1.97–2.12 Å

LiMnTiO4 polymorphs

a) C2/c, 72.8 Å³ per formula unit, energy above the lowest 0 meV/atom
   Li: 4 O at 1.95–2.03 Å
   Ti: 6 O at 1.92–2.00 Å, 2 Mn at 2.88 Å
   Mn: 6 O at 1.91–2.20 Å, 2 Ti at 2.88 Å
   O: 1 Mn at 1.96 Å, 2 Ti at 1.97–2.00 Å, 1 Li at 2.03 Å
   O: 2 Mn at 1.91–2.20 Å, 1 Ti at 1.92 Å, 1 Li at 1.95 Å

b) P4_3, 66.8 Å³ per formula unit, energy above the lowest 45 meV/atom
   Li: 6 O at 1.95–2.25 Å
   Ti: 6 O at 1.77–2.19 Å, 1 Mn at 2.85 Å
   Mn: 6 O at 1.87–2.30 Å, 1 Ti at 2.85 Å
   O: 1 Ti at 1.77 Å, 2 Li at 1.95–1.99 Å, 1 Mn at 2.06 Å
   O: 2 Mn at 1.87–2.25 Å, 1 Ti at 1.97 Å, 2 Li at 2.05–2.19 Å
   O: 2 Mn at 1.87–2.30 Å, 2 Ti at 2.03–2.19 Å, 1 Li at 2.25 Å
   O: 2 Ti at 1.88–1.99 Å, 1 Mn at 2.04 Å, 1 Li at 2.19 Å